# Relaxed crystal structures (calculated, ±0.05 eV per atom)

CaCu2Fe2O8
Space group P2_1/c (No. 14), 52 atoms in the conventional cell
Cell: a = 6.307 Å, b = 8.770 Å, c = 11.753 Å, β = 94.81 °
Ca ×4 at 0.3438 0.1756 0.0114
Fe ×4 at 0.4335 0.4693 0.8302
Fe ×4 at 0.8923 0.0981 0.1299
Cu ×4 at 0.8050 0.2076 0.8804
Cu ×4 at 0.0770 0.0577 0.6506
O ×4 at 0.5269 0.2003 0.3795
O ×4 at 0.7813 0.0050 0.6012
O ×4 at 0.2934 0.5901 0.4924
O ×4 at 0.3789 0.1026 0.6387
O ×4 at 0.9317 0.8973 0.1398
O ×4 at 0.1250 0.8659 0.7207
O ×4 at 0.6308 0.5358 0.3069
O ×4 at 0.0330 0.2455 0.5816
Volume 162.0 Å³ per formula unit, formation energy -16.31 eV per formula unit

CsS
Space group Immm (No. 71), 8 atoms in the conventional cell
Cell: a = 5.143 Å, b = 7.205 Å, c = 8.854 Å
Cs ×4 at 0.0000 0.0000 0.7685
S ×4 at 0.0000 0.6470 0.5000
Volume 82.0 Å³ per formula unit, formation energy -2.33 eV per formula unit

Sr2CdUO6
Space group P2_1/c (No. 14), 20 atoms in the conventional cell
Cell: a = 5.875 Å, b = 6.029 Å, c = 10.161 Å, β = 124.81 °
Sr ×4 at 0.2658 0.4510 0.7526
U ×2 at 0.0000 0.5000 0.0000
Cd ×2 at 0.5000 0.5000 0.5000
O ×4 at 0.1369 0.0389 0.7367
O ×4 at 0.3316 0.1905 0.5469
O ×4 at 0.7539 0.2806 0.4423
Volume 147.7 Å³ per formula unit, formation energy -30.24 eV per formula unit

Li4CoO4
Space group Pca2_1 (No. 29), 72 atoms in the conventional cell
Cell: a = 9.297 Å, b = 9.018 Å, c = 8.998 Å
Li ×4 at 0.6238 0.6527 0.1328
Li ×4 at 0.1451 0.5600 0.4289
Li ×4 at 0.3776 0.4041 0.3305
Li ×4 at 0.6203 0.1618 0.3646
Li ×4 at 0.1147 0.1362 0.6584
Li ×4 at 0.6393 0.1458 0.6341
Li ×4 at 0.6149 0.1376 0.8977
Li ×4 at 0.1202 0.0707 0.1005
Co ×4 at 0.1281 0.6221 0.1169
Co ×4 at 0.1551 0.1170 0.3785
O ×4 at 0.2513 0.7386 0.5048
O ×4 at 0.0108 0.7264 0.2362
O ×4 at 0.0375 0.4934 0.0016
O ×4 at 0.2240 0.5019 0.2382
O ×4 at 0.2619 0.2206 0.5011
O ×4 at 0.0310 0.1993 0.2514
O ×4 at 0.0401 0.0044 0.4977
O ×4 at 0.2566 0.9874 0.2646
Volume 94.3 Å³ per formula unit, formation energy -15.33 eV per formula unit

RbSnCl3
Space group R3c (No. 161), 30 atoms in the conventional cell
Cell: a = 8.127 Å, c = 16.632 Å
Rb ×6 at 0.6667 0.3333 0.5913
Sn ×6 at 0.6667 0.3333 0.3433
Cl ×18 at 0.2704 0.0348 0.9201
Volume 158.5 Å³ per formula unit, formation energy -8.08 eV per formula unit

Li5Mn4P4O16F
Space group P1 (No. 1), 30 atoms in the conventional cell
Cell: a = 5.024 Å, b = 8.444 Å, c = 8.446 Å, α = 83.86 °, β = 72.79 °, γ = 72.72 °
Li ×1 at 0.5566 0.9998 0.0000
Li ×1 at 0.3330 0.6095 0.6197
Li ×1 at 0.0420 0.6153 0.3819
Li ×1 at 0.0389 0.3847 0.6185
Li ×1 at 0.5614 0.3899 0.3810
Mn ×1 at 0.2533 0.9798 0.6874
Mn ×1 at 0.8672 0.2633 0.9742
Mn ×1 at 0.1073 0.7372 0.0259
Mn ×1 at 0.9213 0.0202 0.3093
P ×1 at 0.7410 0.6635 0.7900
P ×1 at 0.4687 0.7988 0.3181
P ×1 at 0.5862 0.2002 0.6815
P ×1 at 0.1924 0.3373 0.2102
O ×1 at 0.8195 0.7890 0.8720
O ×1 at 0.4186 0.7387 0.7821
O ×1 at 0.6328 0.0795 0.5445
O ×1 at 0.1473 0.5027 0.1173
O ×1 at 0.9350 0.6310 0.6132
O ×1 at 0.4645 0.6230 0.3752
O ×1 at 0.3473 0.8521 0.1668
O ×1 at 0.7814 0.8134 0.2798
O ×1 at 0.8745 0.1854 0.7213
O ×1 at 0.3670 0.1457 0.8316
O ×1 at 0.4630 0.3766 0.6258
O ×1 at 0.1783 0.3687 0.3873
O ×1 at 0.7664 0.4984 0.8835
O ×1 at 0.2566 0.9209 0.4534
O ×1 at 0.9367 0.2629 0.2176
O ×1 at 0.4771 0.2118 0.1276
F ×1 at 0.9648 0.0007 0.0035
Volume 326.7 Å³ per formula unit, formation energy -77.21 eV per formula unit

Zn4IrN4
Space group P1 (No. 1), 18 atoms in the conventional cell
Cell: a = 5.385 Å, b = 5.835 Å, c = 7.795 Å, α = 75.61 °, β = 79.05 °, γ = 66.13 °
Zn ×1 at 0.2496 0.1594 0.2091
Zn ×1 at 0.7071 0.8948 0.7836
Zn ×1 at 0.2486 0.7538 0.0012
Zn ×1 at 0.7282 0.3154 0.9873
Zn ×1 at 0.2961 0.8930 0.6030
Zn ×1 at 0.7782 0.0590 0.4361
Zn ×1 at 0.8001 0.4796 0.6062
Zn ×1 at 0.2736 0.4570 0.4357
Ir ×1 at 0.1948 0.3953 0.8216
Ir ×1 at 0.7245 0.6426 0.2083
N ×1 at 0.0500 0.7169 0.5918
N ×1 at 0.9382 0.3373 0.3825
N ×1 at 0.1274 0.1164 0.0011
N ×1 at 0.9200 0.6790 0.9780
N ×1 at 0.4902 0.5499 0.7907
N ×1 at 0.4719 0.4840 0.1940
N ×1 at 0.5782 0.9140 0.3282
N ×1 at 0.4232 0.1524 0.6419
Volume 107.9 Å³ per formula unit, formation energy 3.60 eV per formula unit

HfCoSn
Space group P-62c (No. 190), 18 atoms in the conventional cell
Cell: a = 7.057 Å, c = 7.101 Å
Hf ×6 at 0.0106 0.4021 0.7500
Co ×4 at 0.3333 0.6667 0.4678
Co ×2 at 0.0000 0.0000 0.7500
Sn ×6 at 0.2681 0.2681 0.5000
Volume 51.0 Å³ per formula unit, formation energy -1.65 eV per formula unit
Same arrangement of atoms: ZrRhSn, ZrIrSn, ScPtSn, HfRhSn